# Relaxed crystal structure (computed, from a machine-learned potential, ±3 kJ/mol per atom)

### NaLi3Fe4Si8O24
Space group P2 (No. 3), 40 atoms in the conventional cell
Cell: a = 5.280 Å, b = 8.674 Å, c = 9.293 Å, β = 102.95 °
Na ×1 at 0.0000 0.7933 0.0000
Li ×1 at 0.5000 0.2556 0.5000
Li ×1 at 0.5000 0.2473 0.0000
Li ×1 at 0.0000 0.7432 0.5000
Fe ×1 at 0.0000 0.4005 0.0000
Fe ×1 at 0.5000 0.8966 0.5000
Fe ×1 at 0.5000 0.5997 0.0000
Fe ×1 at 0.0000 0.1022 0.5000
Si ×2 at 0.7904 0.0906 0.7954
Si ×2 at 0.2842 0.5872 0.2969
Si ×2 at 0.7068 0.9098 0.2066
Si ×2 at 0.2172 0.4097 0.7030
O ×2 at 0.5722 0.9923 0.8553
O ×2 at 0.0598 0.4950 0.3565
O ×2 at 0.9298 0.0053 0.1469
O ×2 at 0.4394 0.5018 0.6418
O ×2 at 0.7897 0.2574 0.8675
O ×2 at 0.2865 0.7569 0.3658
O ×2 at 0.6986 0.7399 0.1400
O ×2 at 0.2136 0.2404 0.6340
O ×2 at 0.7190 0.0853 0.6154
O ×2 at 0.2206 0.5790 0.1168
O ×2 at 0.7801 0.9158 0.3865
O ×2 at 0.2831 0.4144 0.8836
Volume 414.8 Å³ per formula unit, formation energy -10495 kJ/mol